## Polymorphs of AgNpSeO5 (calculated, machine-learned potential, ±5 kJ/mol)

1) P2_1/c, 117.1 Å³ per formula unit, relative energy 0.6 kJ/mol
   Np: 8 O at 1.86–2.72 Å
   Ag: 6 O at 2.32–2.75 Å
   Se: 3 O at 1.70 Å
   O: 0 to 1 Se at 1.70 Å, 1 to 2 Np at 1.86–2.72 Å, 0 to 3 Ag at 2.32–2.75 Å

2) P-1, 117.0 Å³ per formula unit, relative energy 0.0 kJ/mol
   Np: 7 O at 1.86–2.49 Å
   Ag: 5 O at 2.32–2.66 Å
   Se: 3 O at 1.67–1.71 Å
   O: 1 to 2 Np at 1.86–2.49 Å, 0 to 1 Se at 1.67–1.71 Å, 0 to 2 Ag at 2.32–2.66 Å


## Polymorphs of AgO (±1.3 kJ/mol)

1) P2_1/c, 26.5 Å³ per formula unit, energy above the lowest 0.0 kJ/mol
   Ag: 4 O at 2.14–2.74 Å
   Ag: 4 O at 2.01 Å
   O: 4 Ag at 2.01–2.74 Å

2) I4_1/a, 26.3 Å³ per formula unit, energy above the lowest 0.4 kJ/mol
   Ag: 4 O at 2.14–2.72 Å
   Ag: 4 O at 2.01 Å
   O: 4 Ag at 2.01–2.72 Å

3) C2/c, 26.1 Å³ per formula unit, energy above the lowest 7.1 kJ/mol
   Ag: 4 O at 2.12–2.16 Å
   O: 4 Ag at 2.12–2.16 Å


## Polymorphs of AgO2F (±0.6 kcal/mol)

1) C222_1, 52.8 Å³ per formula unit, energy above the lowest 13.6 kcal/mol; a = 6.374 Å, b = 6.834 Å, c = 4.849 Å
   Ag (0.500, 0.785, 0.750): 4 O at 2.08–2.71 Å, 2 F at 2.11 Å
   O (0.869, 0.091, 0.469): 1 O at 1.27 Å, 2 Ag at 2.08–2.71 Å
   F (0.641, 0.000, 0.000): 2 Ag at 2.11 Å
2) P-1, 78.4 Å³ per formula unit, energy above the lowest 0.0 kcal/mol; a = 4.418 Å, b = 4.763 Å, c = 7.741 Å, α = 90.0 °, β = 74.2 °, γ = 89.3 °
   Ag (0.230, 0.750, 0.540): 4 F at 2.21–2.50 Å
   O (0.213, 0.296, 0.856): 1 O at 1.21 Å
   O (0.961, 0.206, 0.853): 1 O at 1.21 Å
   F (0.280, 0.249, 0.439): 4 Ag at 2.21–2.50 Å


## Polymorphs of AgPO3 (±0.8 kcal/mol)

a) P2_1/c, 64.9 Å³ per formula unit, energy above the lowest 0.0 kcal/mol; a = 7.295 Å, b = 6.021 Å, c = 13.482 Å, β = 118.8 °
   Ag: 5 O at 2.36–2.73 Å
   P: 4 O at 1.48–1.61 Å
   O: 1 to 2 P at 1.48–1.61 Å, 0 to 3 Ag at 2.36–2.73 Å

b) P2_1/c, 65.7 Å³ per formula unit, energy above the lowest 1.8 kcal/mol; a = 5.994 Å, b = 4.223 Å, c = 11.188 Å, β = 111.8 °
   Ag: 4 O at 2.27–2.63 Å
   P: 4 O at 1.48–1.60 Å
   O: 1 to 2 P at 1.48–1.60 Å, 0 to 2 Ag at 2.27–2.63 Å